Relaxed crystal structures (calculated, ±0.03 eV/atom)

Li4Co3Ti2Sb3O16
Space group Cm (No. 8), 56 atoms in the conventional cell
Cell: a = 10.517 Å, b = 5.997 Å, c = 9.595 Å, β = 90.16 °
Li ×2 at 0.1656 0.5000 0.8865; neighbours 4 O at 1.93–2.08 Å
Li ×2 at 0.4797 0.5000 0.9816; neighbours 4 O at 1.78–2.24 Å
Li ×2 at 0.4957 0.5000 0.5060; neighbours 4 O at 1.78–1.99 Å
Li ×2 at 0.3229 0.0000 0.4029; neighbours 4 O at 1.92–2.09 Å
Ti ×2 at 0.1775 0.5000 0.5051; neighbours 6 O at 1.74–2.37 Å
Ti ×2 at 0.3508 0.0000 0.9739; neighbours 6 O at 1.84–2.38 Å
Co ×2 at 0.3314 0.5000 0.2167; neighbours 6 O at 2.07–2.12 Å
Co ×4 at 0.4192 0.2384 0.7135; neighbours 6 O at 1.99–2.23 Å
Sb ×2 at 0.1742 0.0000 0.7163; neighbours 6 O at 1.94–2.07 Å
Sb ×4 at 0.0831 0.7473 0.2160; neighbours 6 O at 1.95–2.02 Å
O ×2 at 0.0126 0.5000 0.3369; neighbours 2 Sb at 2.02 Å, 1 Li at 2.09 Å, 1 Ti at 2.37 Å
O ×2 at 0.1580 0.5000 0.1035; neighbours 2 Sb at 2.00 Å, 1 Li at 2.08 Å, 1 Co at 2.12 Å
O ×2 at 0.0071 0.0000 0.3211; neighbours 1 Li at 1.78 Å, 2 Sb at 1.99 Å, 1 Co at 2.10 Å
O ×2 at 0.0059 0.0000 0.7989; neighbours 1 Li at 1.78 Å, 1 Sb at 1.94 Å, 2 Co at 1.99 Å
O ×2 at 0.1599 0.0000 0.1060; neighbours 2 Sb at 2.02 Å, 1 Li at 2.24 Å, 1 Ti at 2.38 Å
O ×2 at 0.3282 0.5000 0.5815; neighbours 1 Ti at 1.74 Å, 1 Li at 1.91 Å, 2 Co at 2.23 Å
O ×2 at 0.3286 0.0000 0.6031; neighbours 1 Li at 1.92 Å, 1 Sb at 1.96 Å, 2 Co at 2.02 Å
O ×2 at 0.4849 0.0000 0.8507; neighbours 1 Ti at 1.84 Å, 1 Li at 1.93 Å, 2 Co at 2.06 Å
O ×4 at 0.0955 0.7543 0.5917; neighbours 1 Ti at 1.94 Å, 1 Li at 1.99 Å, 1 Sb at 2.07 Å, 1 Co at 2.20 Å
O ×4 at 0.2300 0.7237 0.3394; neighbours 1 Sb at 1.95 Å, 1 Li at 2.02 Å, 1 Co at 2.08 Å, 1 Ti at 2.15 Å
O ×4 at 0.2526 0.2202 0.8433; neighbours 1 Li at 1.96 Å, 1 Sb at 1.98 Å, 1 Ti at 2.09 Å, 1 Co at 2.16 Å
O ×4 at 0.4282 0.2584 0.1046; neighbours 1 Sb at 1.95 Å, 1 Li at 1.95 Å, 1 Co at 2.07 Å, 1 Ti at 2.15 Å
Volume 302.6 Å³ per formula unit, formation energy -2.045 eV/atom

Li2Co3Se4O12
Space group P2_1/c (No. 14), 42 atoms in the conventional cell
Cell: a = 8.027 Å, b = 9.222 Å, c = 7.742 Å, β = 115.69 °
Li ×4 at 0.3960 0.3518 0.5801; neighbours 4 O at 1.93–2.05 Å
Co ×4 at 0.2117 0.0095 0.6763; neighbours 6 O at 2.01–2.35 Å
Co ×2 at 0.5000 0.0000 0.5000; neighbours 6 O at 2.05–2.14 Å
Se ×4 at 0.0944 0.1727 0.2369; neighbours 3 O at 1.68–1.70 Å
Se ×4 at 0.6735 0.3171 0.3804; neighbours 3 O at 1.68–1.72 Å
O ×4 at 0.5376 0.8507 0.3090; neighbours 1 Se at 1.72 Å, 1 Li at 2.03 Å, 2 Co at 2.14–2.35 Å
O ×4 at 0.2858 0.4170 0.7607; neighbours 1 Se at 1.68 Å, 1 Li at 2.04 Å, 1 Co at 2.05 Å
O ×4 at 0.6630 0.1355 0.4250; neighbours 1 Se at 1.72 Å, 2 Co at 2.02–2.07 Å
O ×4 at 0.6384 0.1080 0.0597; neighbours 1 Se at 1.68 Å, 1 Li at 2.05 Å, 1 Co at 2.16 Å
O ×4 at 0.1766 0.3353 0.3403; neighbours 1 Se at 1.69 Å, 1 Li at 1.93 Å, 1 Co at 2.01 Å
O ×4 at 0.0431 0.0974 0.4084; neighbours 1 Se at 1.70 Å, 2 Co at 2.09–2.10 Å
Volume 258.3 Å³ per formula unit, formation energy -1.336 eV/atom

Li3Co2Si2O8
Space group Pc (No. 7), 30 atoms in the conventional cell
Cell: a = 6.463 Å, b = 4.982 Å, c = 10.500 Å, β = 91.26 °
Li ×2 at 0.0054 0.5637 0.5872; neighbours 4 O at 1.92–2.04 Å
Li ×2 at 0.7821 0.5560 0.8251; neighbours 4 O at 1.88–2.35 Å
Li ×2 at 0.0088 0.0624 0.9222; neighbours 4 O at 1.85–2.19 Å
Co ×2 at 0.4907 0.5599 0.5973; neighbours 4 O at 1.88–2.02 Å
Co ×2 at 0.5008 0.0469 0.9005; neighbours 4 O at 1.79–1.94 Å
Si ×2 at 0.2397 0.5565 0.8379; neighbours 4 O at 1.59–1.69 Å
Si ×2 at 0.7590 0.0662 0.6567; neighbours 4 O at 1.56–1.68 Å
O ×2 at 0.0349 0.4492 0.9024; neighbours 1 Si at 1.59 Å, 3 Li at 1.88–1.95 Å
O ×2 at 0.2602 0.8808 0.8683; neighbours 1 Si at 1.65 Å, 1 Co at 1.79 Å, 1 Li at 1.95 Å
O ×2 at 0.2493 0.4934 0.6888; neighbours 1 Si at 1.60 Å, 1 Co at 1.88 Å, 1 Li at 1.92 Å
O ×2 at 0.4589 0.4313 0.9054; neighbours 1 Si at 1.69 Å, 2 Co at 1.94–2.02 Å, 1 Li at 2.35 Å
O ×2 at 0.5476 0.9555 0.5797; neighbours 1 Si at 1.67 Å, 2 Co at 1.90–2.01 Å
O ×2 at 0.7322 0.9626 0.8081; neighbours 1 Si at 1.68 Å, 1 Co at 1.85 Å, 2 Li at 2.06–2.19 Å
O ×2 at 0.7451 0.3935 0.6584; neighbours 1 Si at 1.63 Å, 1 Co at 1.94 Å, 2 Li at 1.94–2.04 Å
O ×2 at 0.9551 0.9422 0.5950; neighbours 1 Si at 1.56 Å, 2 Li at 1.85–1.92 Å
Volume 169.0 Å³ per formula unit, formation energy -2.305 eV/atom

Li2CoSi4O10
Space group P2_1/c (No. 14), 68 atoms in the conventional cell
Cell: a = 7.202 Å, b = 9.841 Å, c = 14.995 Å, β = 117.07 °
Li ×4 at 0.4719 0.8289 0.5905; neighbours 3 O at 1.89–1.97 Å
Li ×4 at 0.0689 0.1411 0.2681; neighbours 3 O at 1.87–1.91 Å
Co ×4 at 0.2591 0.9013 0.3549; neighbours 4 O at 1.92–2.09 Å
Si ×4 at 0.1083 0.7951 0.1353; neighbours 4 O at 1.59–1.65 Å
Si ×4 at 0.1815 0.5087 0.1452; neighbours 4 O at 1.58–1.67 Å
Si ×4 at 0.6102 0.9606 0.7986; neighbours 4 O at 1.60–1.63 Å
Si ×4 at 0.3070 0.2244 0.5450; neighbours 4 O at 1.61 Å
O ×4 at 0.6238 0.5227 0.7454; neighbours 2 Si at 1.62 Å
O ×4 at 0.8059 0.5943 0.9346; neighbours 2 Si at 1.60–1.62 Å
O ×4 at 0.5037 0.1771 0.5295; neighbours 1 Si at 1.61 Å, 1 Li at 1.89 Å, 1 Co at 1.96 Å
O ×4 at 0.6659 0.9309 0.7076; neighbours 1 Si at 1.61 Å, 2 Li at 1.91–1.95 Å, 1 Co at 2.09 Å
O ×4 at 0.7778 0.3367 0.8879; neighbours 2 Si at 1.65 Å, 1 Li at 1.97 Å
O ×4 at 0.1195 0.7783 0.2434; neighbours 1 Si at 1.59 Å, 1 Li at 1.87 Å, 1 Co at 1.93 Å
O ×4 at 0.7699 0.0723 0.8750; neighbours 2 Si at 1.62 Å
O ×4 at 0.3765 0.3238 0.6406; neighbours 2 Si at 1.60 Å
O ×4 at 0.8663 0.8018 0.0525; neighbours 2 Si at 1.62 Å
O ×4 at 0.0331 0.0099 0.3504; neighbours 1 Si at 1.58 Å, 1 Li at 1.88 Å, 1 Co at 1.92 Å
Volume 236.6 Å³ per formula unit, formation energy -2.789 eV/atom

LiCoSiO4
Space group P6_422 (No. 181), 21 atoms in the conventional cell
Cell: a = 5.262 Å, c = 12.023 Å
Li ×3 at 0.0000 0.0000 0.0000; neighbours 4 O at 2.00 Å
Co ×3 at 0.0000 0.5000 0.8333; neighbours 4 O at 1.83 Å
Si ×3 at 0.0000 0.5000 0.3333; neighbours 4 O at 1.62 Å
O ×12 at 0.1879 0.7947 0.4069; neighbours 1 Si at 1.62 Å, 1 Co at 1.83 Å, 1 Li at 2.00 Å
Volume 96.1 Å³ per formula unit, formation energy -2.200 eV/atom
Same arrangement of atoms: LiAlSiO4, LiVSiO4

LiCoSiO4
Space group Pna2_1 (No. 33), 28 atoms in the conventional cell
Cell: a = 10.218 Å, b = 6.548 Å, c = 4.979 Å
Li ×4 at 0.8476 0.5076 0.7589; neighbours 4 O at 1.96–2.01 Å
Co ×4 at 0.6704 0.5101 0.2617; neighbours 4 O at 1.85–1.87 Å
Si ×4 at 0.4080 0.7344 0.2628; neighbours 4 O at 1.62 Å
O ×4 at 0.3341 0.5396 0.1271; neighbours 1 Si at 1.63 Å, 1 Co at 1.85 Å, 1 Li at 1.99 Å
O ×4 at 0.8417 0.5572 0.1476; neighbours 1 Si at 1.63 Å, 1 Co at 1.87 Å, 1 Li at 1.96 Å
O ×4 at 0.0642 0.7641 0.2047; neighbours 1 Si at 1.62 Å, 1 Co at 1.86 Å, 1 Li at 2.01 Å
O ×4 at 0.3789 0.7255 0.5849; neighbours 1 Si at 1.63 Å, 1 Co at 1.85 Å, 1 Li at 1.98 Å
Volume 83.3 Å³ per formula unit, formation energy -2.232 eV/atom

LiCoSiO4
Space group P6_1 (No. 169), 168 atoms in the conventional cell
Cell: a = 9.717 Å, c = 23.823 Å
Li ×6 at 0.9236 0.9036 0.5200; neighbours 3 O at 1.91–2.05 Å
Li ×6 at 0.5917 0.5521 0.8702; neighbours 4 O at 1.95–2.23 Å
Li ×6 at 0.4608 0.4048 0.0256; neighbours 4 O at 1.98–2.11 Å
Li ×6 at 0.4681 0.4113 0.6798; neighbours 4 O at 1.88–2.11 Å
Co ×6 at 0.8303 0.7365 0.1038; neighbours 4 O at 1.83–1.88 Å
Co ×6 at 0.7442 0.6567 0.7511; neighbours 4 O at 1.84–1.87 Å
Co ×6 at 0.7365 0.6233 0.4261; neighbours 4 O at 1.80–1.89 Å
Co ×6 at 0.6625 0.3568 0.5875; neighbours 4 O at 1.81–1.87 Å
Si ×6 at 0.7772 0.6923 0.6219; neighbours 4 O at 1.62–1.64 Å
Si ×6 at 0.7441 0.6751 0.2997; neighbours 4 O at 1.62–1.64 Å
Si ×6 at 0.7727 0.6305 0.9748; neighbours 4 O at 1.61–1.64 Å
Si ×6 at 0.6514 0.3785 0.1312; neighbours 4 O at 1.62 Å
O ×6 at 0.7681 0.7366 0.9227; neighbours 1 Si at 1.63 Å, 1 Co at 1.85 Å, 1 Li at 2.16 Å
O ×6 at 0.9206 0.8331 0.3045; neighbours 1 Si at 1.64 Å, 1 Co at 1.88 Å, 1 Li at 1.91 Å
O ×6 at 0.6683 0.6408 0.6786; neighbours 1 Si at 1.63 Å, 1 Co at 1.85 Å, 1 Li at 2.10 Å
O ×6 at 0.9555 0.8172 0.7608; neighbours 1 Si at 1.63 Å, 1 Co at 1.87 Å, 1 Li at 1.98 Å
O ×6 at 0.7505 0.7044 0.0323; neighbours 1 Si at 1.61 Å, 1 Co at 1.83 Å
O ×6 at 0.6554 0.6502 0.3600; neighbours 1 Si at 1.63 Å, 1 Co at 1.84 Å, 1 Li at 2.23 Å
O ×6 at 0.9522 0.7211 0.6411; neighbours 1 Si at 1.64 Å, 1 Co at 1.89 Å, 2 Li at 2.05–2.11 Å
O ×6 at 0.6831 0.5567 0.1419; neighbours 1 Si at 1.62 Å, 1 Co at 1.85 Å, 1 Li at 1.88 Å
O ×6 at 0.6816 0.5543 0.5760; neighbours 1 Si at 1.62 Å, 1 Co at 1.85 Å, 1 Li at 2.02 Å
O ×6 at 0.9369 0.6390 0.4187; neighbours 1 Si at 1.63 Å, 1 Co at 1.88 Å, 1 Li at 2.03 Å
O ×6 at 0.9395 0.6265 0.9715; neighbours 1 Si at 1.64 Å, 1 Co at 1.84 Å, 1 Li at 1.95 Å
O ×6 at 0.6250 0.4497 0.9678; neighbours 1 Si at 1.63 Å, 1 Co at 1.87 Å, 1 Li at 1.98 Å
O ×6 at 0.7720 0.5257 0.2905; neighbours 1 Si at 1.62 Å, 1 Co at 1.81 Å, 1 Li at 2.11 Å
O ×6 at 0.5991 0.4212 0.4462; neighbours 1 Si at 1.62 Å, 1 Co at 1.80 Å
O ×6 at 0.7710 0.4815 0.7493; neighbours 1 Si at 1.62 Å, 1 Co at 1.85 Å, 1 Li at 2.01 Å
O ×6 at 0.6858 0.4140 0.8546; neighbours 1 Si at 1.63 Å, 1 Co at 1.82 Å, 1 Li at 2.00 Å
Volume 81.2 Å³ per formula unit, formation energy -2.206 eV/atom
Same arrangement of atoms: LiFeSiO4, LiCoPO4

Li3Co2Si2O8
Space group Pc (No. 7), 30 atoms in the conventional cell
Cell: a = 4.944 Å, b = 6.245 Å, c = 10.627 Å, β = 90.23 °
Li ×2 at 0.7621 0.7295 0.8309; neighbours 4 O at 1.88–2.13 Å
Li ×2 at 0.2579 0.2518 0.6691; neighbours 4 O at 1.89–2.09 Å
Li ×2 at 0.2558 0.9987 0.9091; neighbours 4 O at 1.90–2.07 Å
Co ×2 at 0.2598 0.5109 0.4193; neighbours 4 O at 1.93–2.00 Å
Co ×2 at 0.7597 0.0192 0.0863; neighbours 4 O at 1.83–1.90 Å
Si ×2 at 0.2611 0.7391 0.6695; neighbours 4 O at 1.61–1.67 Å
Si ×2 at 0.7660 0.2407 0.8305; neighbours 4 O at 1.60–1.68 Å
O ×2 at 0.5905 0.7657 0.6715; neighbours 1 Si at 1.64 Å, 1 Co at 1.83 Å, 1 Li at 1.90 Å
O ×2 at 0.1553 0.7432 0.8150; neighbours 1 Si at 1.63 Å, 2 Li at 1.95 Å, 1 Co at 2.00 Å
O ×2 at 0.6449 0.5415 0.3862; neighbours 1 Si at 1.60 Å, 1 Li at 1.88 Å, 1 Co at 1.95 Å
O ×2 at 0.1829 0.5223 0.5967; neighbours 1 Si at 1.61 Å, 1 Li at 1.89 Å, 1 Co at 1.93 Å
O ×2 at 0.0937 0.2411 0.8321; neighbours 1 Si at 1.62 Å, 2 Li at 1.90–1.92 Å, 1 Co at 1.98 Å
O ×2 at 0.6528 0.2034 0.6867; neighbours 1 Si at 1.64 Å, 1 Co at 1.83 Å, 1 Li at 1.98 Å
O ×2 at 0.1415 0.0447 0.0945; neighbours 1 Si at 1.67 Å, 1 Co at 1.90 Å, 2 Li at 2.07–2.09 Å
O ×2 at 0.6651 0.0287 0.9152; neighbours 1 Si at 1.68 Å, 1 Co at 1.88 Å, 2 Li at 2.03–2.13 Å
Volume 164.1 Å³ per formula unit, formation energy -2.338 eV/atom